Crystal structure (computed, ±0.03 eV per atom)

Sr2FeSnO6
Space group Pmmm (No. 47), 20 atoms in the conventional cell
Cell: a = 3.955 Å, b = 7.802 Å, c = 7.915 Å
Sr ×4 at 0.5000 0.7651 0.7504; neighbours 12 O at 2.69–2.86 Å
Fe ×1 at 0.0000 0.0000 0.0000; neighbours 6 O at 1.85–1.98 Å
Fe ×1 at 0.0000 0.0000 0.5000; neighbours 6 O at 1.86–2.04 Å
Sn ×1 at 0.0000 0.5000 0.5000; neighbours 6 O at 1.98–2.05 Å
Sn ×1 at 0.0000 0.5000 0.0000; neighbours 6 O at 1.98–2.05 Å
O ×2 at 0.0000 0.7621 0.5000; neighbours 1 Fe at 1.86 Å, 1 Sn at 2.05 Å, 4 Sr at 2.80 Å
O ×2 at 0.0000 0.7631 0.0000; neighbours 1 Fe at 1.85 Å, 1 Sn at 2.05 Å, 4 Sr at 2.80 Å
O ×2 at 0.0000 0.5000 0.7505; neighbours 2 Sn at 1.98 Å, 4 Sr at 2.86 Å
O ×1 at 0.5000 0.5000 0.5000; neighbours 2 Sn at 1.98 Å, 4 Sr at 2.86 Å
O ×1 at 0.5000 0.5000 0.0000; neighbours 2 Sn at 1.98 Å, 4 Sr at 2.86 Å
O ×2 at 0.0000 0.0000 0.7582; neighbours 2 Fe at 1.91–2.04 Å, 4 Sr at 2.70 Å
O ×1 at 0.5000 0.0000 0.5000; neighbours 2 Fe at 1.98 Å, 4 Sr at 2.70 Å
O ×1 at 0.5000 0.0000 0.0000; neighbours 2 Fe at 1.98 Å, 4 Sr at 2.69 Å
Volume 122.1 Å³ per formula unit, formation energy -23.85 eV per formula unit


Crystal structures (±0.05 eV/atom)

### Dy4IrCd
Space group F-43m (No. 216), 96 atoms in the conventional cell
Cell: a = 13.492 Å
Dy ×16 at 0.6507 0.3493 0.3493; neighbours 3 Ir at 2.81 Å, 3 Cd at 3.39 Å, 9 Dy at 3.44–3.79 Å
Dy ×24 at 0.3098 0.5000 0.0000; neighbours 2 Ir at 2.77 Å, 2 Cd at 3.45 Å, 10 Dy at 3.57–3.63 Å
Dy ×24 at 0.9383 0.7500 0.2500; neighbours 2 Cd at 3.25 Å, 10 Dy at 3.44–3.59 Å, 2 Ir at 3.44 Å
Cd ×16 at 0.4198 0.5802 0.5802; neighbours 3 Cd at 3.06 Å, 9 Dy at 3.25–3.45 Å
Ir ×16 at 0.3589 0.6411 0.1411; neighbours 9 Dy at 2.77–3.44 Å
Volume 153.5 Å³ per formula unit, formation energy -0.501 eV/atom
Same arrangement of atoms: Sm4IrCd, Y4IrIn, Ce4PtCd, Er4PtCd

### Pr2S3O12
Space group C2/c (No. 15), 68 atoms in the conventional cell
Cell: a = 21.462 Å, b = 6.684 Å, c = 6.909 Å, β = 107.15 °
Pr ×8 at 0.1317 0.8525 0.6308; neighbours 9 O at 2.37–2.76 Å
S ×8 at 0.3162 0.8153 0.8213; neighbours 4 O at 1.45–1.50 Å
S ×4 at 0.5000 0.3317 0.7500; neighbours 4 O at 1.46–1.49 Å
O ×8 at 0.3479 0.6892 0.6984; neighbours 1 S at 1.50 Å, 2 Pr at 2.46–2.52 Å
O ×8 at 0.1786 0.8069 0.9968; neighbours 1 S at 1.48 Å, 2 Pr at 2.45–2.76 Å
O ×8 at 0.1478 0.5017 0.6236; neighbours 1 S at 1.46 Å, 1 Pr at 2.37 Å
O ×8 at 0.2489 0.8523 0.7073; neighbours 1 S at 1.45 Å, 1 Pr at 2.41 Å
O ×8 at 0.0561 0.9619 0.8544; neighbours 1 S at 1.49 Å, 2 Pr at 2.45–2.65 Å
O ×8 at 0.0226 0.7131 0.6068; neighbours 1 S at 1.46 Å, 1 Pr at 2.48 Å
Volume 236.8 Å³ per formula unit, formation energy -2.408 eV/atom

### MgTi4O8
Space group R-3m (No. 166), 39 atoms in the conventional cell
Cell: a = 5.898 Å, c = 14.756 Å
Mg ×3 at 0.0000 0.0000 0.5000; neighbours 6 O at 2.13 Å
Ti ×9 at 0.8333 0.1667 0.6667; neighbours 6 O at 1.96–1.98 Å
Ti ×3 at 0.6667 0.3333 0.3333; neighbours 6 O at 2.09 Å
O ×18 at 0.1584 0.8416 0.5938; neighbours 3 Ti at 1.98–2.09 Å, 1 Mg at 2.13 Å
O ×6 at 0.6667 0.3333 0.6007; neighbours 3 Ti at 1.96 Å
Volume 148.2 Å³ per formula unit, formation energy -3.070 eV/atom
Same arrangement of atoms: LiCo4O8, MgMn4S8, MgTi4S8, MgCo4O8

### ZrCo3B2
Space group P6/mmm (No. 191), 6 atoms in the conventional cell
Cell: a = 4.835 Å, c = 3.062 Å
Zr ×1 at 0.0000 0.0000 0.0000; neighbours 6 B at 2.79 Å, 12 Co at 2.86 Å, 2 Zr at 3.06 Å
Co ×3 at 0.5000 0.5000 0.5000; neighbours 4 B at 2.07 Å, 6 Co at 2.42–3.06 Å, 4 Zr at 2.86 Å
B ×2 at 0.6667 0.3333 0.0000; neighbours 6 Co at 2.07 Å, 3 Zr at 2.79 Å
Volume 62.0 Å³ per formula unit, formation energy -0.534 eV/atom
Same arrangement of atoms: NdRu3Si2, LaRu3Si2, YbCo3B2

### MgYMo3O8
Space group Cm (No. 8), 26 atoms in the conventional cell
Cell: a = 9.838 Å, b = 5.812 Å, c = 5.449 Å, β = 104.64 °
Y ×2 at 0.7631 0.5000 0.7786; neighbours 6 O at 2.21–2.47 Å
Mg ×2 at 0.4263 0.5000 0.7668; neighbours 6 O at 2.04–2.20 Å
Mo ×4 at 0.0903 0.2871 0.2522; neighbours 6 O at 1.92–2.21 Å, 2 Mo at 2.47–2.51 Å
Mo ×2 at 0.3109 0.5000 0.2399; neighbours 6 O at 2.01–2.21 Å, 2 Mo at 2.51 Å
O ×4 at 0.7803 0.2274 0.5012; neighbours 2 Mo at 2.01 Å, 1 Mg at 2.20 Å, 1 Y at 2.23 Å
O ×2 at 0.1266 0.5000 0.9772; neighbours 3 Mo at 2.01–2.04 Å
O ×2 at 0.6239 0.5000 0.0389; neighbours 2 Mo at 2.11 Å, 1 Mg at 2.13 Å, 1 Y at 2.21 Å
O ×4 at 0.8921 0.2340 0.0234; neighbours 1 Mg at 2.04 Å, 2 Mo at 2.05–2.09 Å, 1 Y at 2.22 Å
O ×2 at 0.0240 0.5000 0.4642; neighbours 2 Mo at 1.92 Å
O ×2 at 0.5311 0.5000 0.4702; neighbours 1 Mg at 2.13 Å, 3 Mo at 2.21 Å, 1 Y at 2.47 Å
Volume 150.7 Å³ per formula unit, formation energy -2.510 eV/atom

### PrH3CSO7
Space group P4_1 (No. 76), 52 atoms in the conventional cell
Cell: a = 6.926 Å, c = 11.615 Å
Pr ×4 at 0.1121 0.6397 0.9070; neighbours 9 O at 2.36–2.74 Å
H ×4 at 0.0169 0.1532 0.8635; neighbours 1 C at 1.09 Å
H ×4 at 0.1742 0.4027 0.6803; neighbours 1 O at 0.97 Å
H ×4 at 0.3762 0.4592 0.7264; neighbours 1 O at 0.97 Å
C ×4 at 0.1019 0.1469 0.9426; neighbours 1 H at 1.09 Å, 2 O at 1.25 Å
S ×4 at 0.7528 0.3860 0.7168; neighbours 4 O at 1.46–1.48 Å
O ×4 at 0.8733 0.3442 0.6160; neighbours 1 S at 1.47 Å, 1 Pr at 2.43 Å
O ×4 at 0.6082 0.5358 0.6873; neighbours 1 S at 1.48 Å, 1 Pr at 2.47 Å
O ×4 at 0.8730 0.4575 0.8109; neighbours 1 S at 1.46 Å, 1 Pr at 2.36 Å
O ×4 at 0.6572 0.2085 0.7551; neighbours 1 S at 1.47 Å, 1 Pr at 2.50 Å
O ×4 at 0.1461 0.3006 0.9933; neighbours 1 C at 1.25 Å, 2 Pr at 2.56–2.74 Å
O ×4 at 0.1509 0.9835 0.9821; neighbours 1 C at 1.27 Å, 2 Pr at 2.55–2.65 Å
O ×4 at 0.2434 0.4353 0.7502; neighbours 2 H at 0.97 Å, 1 Pr at 2.48 Å
Volume 139.3 Å³ per formula unit, formation energy -1.857 eV/atom
Same arrangement of atoms: NdH3CSO7, CeH3CSO7, LaH3CSO7